Relaxed crystal structures (computed, machine-learned potential, ±0.05 eV per atom)

SmVO3
Space group Pm-3m (No. 221), 5 atoms in the conventional cell
Cell: a = 3.823 Å
Sm ×1 at 0.5000 0.5000 0.5000
V ×1 at 0.0000 0.0000 0.0000
O ×3 at 0.5000 0.0000 0.0000
Volume 55.9 Å³ per formula unit, formation energy -15.49 eV per formula unit

K2HgAlBr6
Space group Fm-3m (No. 225), 40 atoms in the conventional cell
Cell: a = 10.764 Å
K ×8 at 0.2500 0.2500 0.2500
Al ×4 at 0.0000 0.0000 0.5000
Hg ×4 at 0.0000 0.0000 0.0000
Br ×24 at 0.2319 0.5000 0.0000
Volume 311.8 Å³ per formula unit, formation energy -12.75 eV per formula unit

SrCo2Te3Cl2O8
Space group P2_1/c (No. 14), 64 atoms in the conventional cell
Cell: a = 6.619 Å, b = 9.017 Å, c = 18.891 Å, β = 106.29 °
Sr ×4 at 0.4844 0.1149 0.2261
Co ×4 at 0.1912 0.9526 0.3192
Co ×4 at 0.9399 0.2494 0.3250
Te ×4 at 0.2223 0.4230 0.1117
Te ×4 at 0.9065 0.1037 0.1346
Te ×4 at 0.5449 0.7839 0.1044
Cl ×4 at 0.2613 0.5992 0.9493
Cl ×4 at 0.9104 0.8085 0.0431
O ×4 at 0.6427 0.2430 0.8394
O ×4 at 0.5072 0.9193 0.3227
O ×4 at 0.1638 0.7264 0.2953
O ×4 at 0.6304 0.5238 0.6399
O ×4 at 0.1745 0.2282 0.1405
O ×4 at 0.7599 0.8152 0.6751
O ×4 at 0.9094 0.4747 0.2995
O ×4 at 0.8934 0.0180 0.3208
Volume 270.6 Å³ per formula unit, formation energy -24.63 eV per formula unit

Rb7Th2P6Se21
Space group P-1 (No. 2), 72 atoms in the conventional cell
Cell: a = 11.465 Å, b = 12.269 Å, c = 16.096 Å, α = 87.01 °, β = 74.95 °, γ = 88.35 °
Rb ×2 at 0.5206 0.9960 0.1788
Rb ×2 at 0.4148 0.8287 0.5928
Rb ×2 at 0.0689 0.1663 0.8923
Rb ×2 at 0.6371 0.2969 0.9865
Rb ×2 at 0.9629 0.9873 0.6510
Rb ×2 at 0.2731 0.5082 0.7468
Rb ×2 at 0.7222 0.3048 0.6821
Th ×2 at 0.1980 0.3655 0.4912
Th ×2 at 0.1437 0.3153 0.1457
P ×2 at 0.5958 0.6530 0.7524
P ×2 at 0.2230 0.0208 0.0828
P ×2 at 0.4259 0.2226 0.6492
P ×2 at 0.9176 0.4620 0.9926
P ×2 at 0.0789 0.6437 0.5918
P ×2 at 0.7451 0.8516 0.3598
Se ×2 at 0.9630 0.4985 0.6126
Se ×2 at 0.7364 0.4088 0.4677
Se ×2 at 0.4331 0.3604 0.5541
Se ×2 at 0.2702 0.1272 0.5026
Se ×2 at 0.9152 0.2806 0.2895
Se ×2 at 0.0183 0.7641 0.5049
Se ×2 at 0.5732 0.2596 0.2079
Se ×2 at 0.5994 0.7322 0.2192
Se ×2 at 0.4330 0.8994 0.3901
Se ×2 at 0.2535 0.8966 0.1773
Se ×2 at 0.4108 0.4538 0.3517
Se ×2 at 0.3684 0.4373 0.1341
Se ×2 at 0.0459 0.0987 0.1401
Se ×2 at 0.6556 0.8358 0.9346
Se ×2 at 0.0897 0.6891 0.9310
Se ×2 at 0.1185 0.2807 0.6754
Se ×2 at 0.7822 0.0525 0.0342
Se ×2 at 0.7721 0.5824 0.0338
Se ×2 at 0.7785 0.9956 0.2779
Se ×2 at 0.7660 0.7456 0.6931
Se ×2 at 0.9477 0.4454 0.8540
Volume 1091.6 Å³ per formula unit, formation energy -34.60 eV per formula unit

Ba3Co8La7Mn2O30
Space group Pm (No. 6), 50 atoms in the conventional cell
Cell: a = 8.636 Å, b = 3.806 Å, c = 17.248 Å, β = 90.06 °
Ba ×1 at 0.0002 0.5000 0.0001
Ba ×1 at 0.3982 0.5000 0.1034
Ba ×1 at 0.6017 0.5000 0.8966
La ×1 at 0.1975 0.5000 0.3031
La ×1 at 0.2070 0.5000 0.7974
La ×1 at 0.3994 0.5000 0.5995
La ×1 at 0.8032 0.5000 0.6977
La ×1 at 0.5969 0.5000 0.3998
La ×1 at 0.0024 0.5000 0.4997
La ×1 at 0.7939 0.5000 0.2027
Mn ×1 at 0.3010 0.0000 0.9494
Mn ×1 at 0.6992 0.0000 0.0505
Co ×1 at 0.9029 0.0000 0.8480
Co ×1 at 0.5042 0.0000 0.7462
Co ×1 at 0.7007 0.0000 0.5492
Co ×1 at 0.1029 0.0000 0.6479
Co ×1 at 0.8971 0.0000 0.3524
Co ×1 at 0.2988 0.0000 0.4506
Co ×1 at 0.4959 0.0000 0.2533
Co ×1 at 0.0973 0.0000 0.1523
O ×1 at 0.3918 0.0000 0.8416
O ×1 at 0.7962 0.0000 0.9550
O ×1 at 0.5978 0.0000 0.6466
O ×1 at 0.0127 0.0000 0.7446
O ×1 at 0.8052 0.0000 0.4520
O ×1 at 0.1928 0.0000 0.5463
O ×1 at 0.9880 0.0000 0.2555
O ×1 at 0.4041 0.0000 0.3550
O ×1 at 0.2040 0.0000 0.0451
O ×1 at 0.6082 0.0000 0.1586
O ×1 at 0.5001 0.0000 0.0000
O ×1 at 0.3058 0.0000 0.6917
O ×1 at 0.1152 0.0000 0.8924
O ×1 at 0.7084 0.0000 0.7851
O ×1 at 0.9048 0.0000 0.6014
O ×1 at 0.6954 0.0000 0.3079
O ×1 at 0.4935 0.0000 0.5000
O ×1 at 0.0997 0.0000 0.3993
O ×1 at 0.8847 0.0000 0.1077
O ×1 at 0.2918 0.0000 0.2152
O ×1 at 0.3011 0.5000 0.9407
O ×1 at 0.4967 0.5000 0.7385
O ×1 at 0.9082 0.5000 0.8418
O ×1 at 0.7019 0.5000 0.5496
O ×1 at 0.1048 0.5000 0.6452
O ×1 at 0.8981 0.5000 0.3549
O ×1 at 0.2946 0.5000 0.4496
O ×1 at 0.0919 0.5000 0.1581
O ×1 at 0.5031 0.5000 0.2614
O ×1 at 0.6989 0.5000 0.0594
Volume 566.9 Å³ per formula unit, formation energy -122.79 eV per formula unit

AlInGaSb3
Space group Imm2 (No. 44), 12 atoms in the conventional cell
Cell: a = 4.401 Å, b = 4.406 Å, c = 18.702 Å
Al ×2 at 0.5000 0.0000 0.1636
In ×2 at 0.0000 0.5000 0.3336
Ga ×2 at 0.0000 0.5000 0.0030
Sb ×2 at 0.5000 0.5000 0.2433
Sb ×2 at 0.0000 0.0000 0.4234
Sb ×2 at 0.0000 0.0000 0.0831
Volume 181.3 Å³ per formula unit, formation energy -1.29 eV per formula unit

Sc2Nb3Ge3
Space group Amm2 (No. 38), 32 atoms in the conventional cell
Cell: a = 5.397 Å, b = 13.577 Å, c = 7.743 Å
Sc ×2 at 0.5000 0.5000 0.2561
Sc ×4 at 0.5000 0.3742 0.6264
Sc ×2 at 0.0000 0.0000 0.2498
Nb ×4 at 0.0000 0.1323 0.8672
Nb ×8 at 0.7499 0.3332 0.0008
Ge ×2 at 0.5000 0.0000 0.3941
Ge ×4 at 0.5000 0.1958 0.8045
Ge ×2 at 0.0000 0.0000 0.6129
Ge ×4 at 0.0000 0.3060 0.6939
Volume 141.8 Å³ per formula unit, formation energy -5.76 eV per formula unit

MnO2
Space group R-3m (No. 166), 18 atoms in the conventional cell
Cell: a = 2.855 Å, c = 26.643 Å
Mn ×3 at 0.3333 0.6667 0.1667
Mn ×3 at 0.6667 0.3333 0.3333
O ×6 at 0.3333 0.6667 0.0357
O ×6 at 0.6667 0.3333 0.1310
Volume 31.3 Å³ per formula unit, formation energy -5.32 eV per formula unit

Relaxed crystal structures (±3 kJ/mol per atom)

### TlYW2O8
Space group C2/c (No. 15), 48 atoms in the conventional cell
Cell: a = 10.615 Å, b = 10.417 Å, c = 7.492 Å, β = 130.55 °
Y ×4 at 0.0000 0.7713 0.2500; neighbours 8 O at 2.27–2.67 Å
Tl ×4 at 0.0000 0.2061 0.2500; neighbours 10 O at 2.76–3.13 Å
W ×8 at 0.8036 0.5016 0.2665; neighbours 6 O at 1.78–2.26 Å
O ×8 at 0.8106 0.4267 0.0578; neighbours 2 W at 1.79–2.26 Å, 2 Tl at 2.76–2.87 Å
O ×8 at 0.2727 0.6586 0.3734; neighbours 1 W at 1.82 Å, 2 Y at 2.34–2.67 Å, 1 Tl at 3.13 Å
O ×8 at 0.0244 0.6080 0.4710; neighbours 2 W at 1.96–2.10 Å, 1 Y at 2.27 Å, 1 Tl at 2.98 Å
O ×8 at 0.6267 0.4200 0.1894; neighbours 1 W at 1.78 Å, 1 Y at 2.28 Å, 1 Tl at 2.94 Å
Volume 157.4 Å³ per formula unit, formation energy -2940 kJ/mol

### Nd3Se4
Space group I-43d (No. 220), 28 atoms in the conventional cell
Cell: a = 8.795 Å
Nd ×12 at 0.3750 0.5000 0.7500; neighbours 8 Se at 2.97–3.12 Å
Se ×16 at 0.5752 0.0752 0.4248; neighbours 6 Nd at 2.97–3.12 Å
Volume 170.1 Å³ per formula unit, formation energy -1504 kJ/mol
Same arrangement of atoms: U3Se4, Ce3S4, Dy3Se4, Dy3S4